# Crystal structures (calculated, ±0.03 eV per atom)

P2N2SCl6O2
Space group P2_1/c (No. 14), 52 atoms in the conventional cell
Cell: a = 11.773 Å, b = 7.713 Å, c = 12.319 Å, β = 95.08 °
P ×4 at 0.3678 0.5490 0.8312; neighbours 1 N at 1.54 Å, 3 Cl at 1.96–1.98 Å
P ×4 at 0.1294 0.1538 0.6840; neighbours 1 N at 1.54 Å, 3 Cl at 1.97 Å
S ×4 at 0.2542 0.4553 0.6261; neighbours 2 O at 1.43 Å, 2 N at 1.61 Å
N ×4 at 0.2682 0.5549 0.7410; neighbours 1 P at 1.54 Å, 1 S at 1.61 Å
N ×4 at 0.2351 0.2548 0.6548; neighbours 1 P at 1.54 Å, 1 S at 1.61 Å
Cl ×4 at 0.5246 0.5613 0.7851; neighbours 1 P at 1.98 Å
Cl ×4 at 0.3712 0.3431 0.9277; neighbours 1 P at 1.98 Å
Cl ×4 at 0.3534 0.7490 0.9278; neighbours 1 P at 1.96 Å
Cl ×4 at 0.9830 0.2092 0.5991; neighbours 1 P at 1.98 Å
Cl ×4 at 0.0944 0.1654 0.8381; neighbours 1 P at 1.98 Å
Cl ×4 at 0.1583 0.9059 0.6602; neighbours 1 P at 1.97 Å
O ×4 at 0.1546 0.5269 0.5675; neighbours 1 S at 1.43 Å
O ×4 at 0.3585 0.4612 0.5745; neighbours 1 S at 1.43 Å
Volume 278.6 Å³ per formula unit, formation energy -9.21 eV per formula unit

---

P2N3SCl5O
Space group P-1 (No. 2), 72 atoms in the conventional cell
Cell: a = 10.221 Å, b = 10.380 Å, c = 16.489 Å, α = 89.67 °, β = 74.21 °, γ = 61.18 °
P ×2 at 0.8297 0.6077 0.8836; neighbours 2 N at 1.54–1.60 Å, 2 Cl at 1.98 Å
P ×2 at 0.6811 0.8796 0.8036; neighbours 2 N at 1.55–1.59 Å, 2 Cl at 1.98 Å
P ×2 at 0.7130 0.2245 0.1066; neighbours 2 N at 1.56–1.59 Å, 2 Cl at 1.98 Å
P ×2 at 0.5154 0.5001 0.7843; neighbours 2 N at 1.56–1.59 Å, 2 Cl at 1.98 Å
P ×2 at 0.7048 0.1567 0.4586; neighbours 2 N at 1.54–1.59 Å, 2 Cl at 1.98–2.00 Å
P ×2 at 0.7676 0.4115 0.4220; neighbours 2 N at 1.54–1.58 Å, 2 Cl at 1.99 Å
S ×2 at 0.8297 0.3871 0.7908; neighbours 1 O at 1.42 Å, 2 N at 1.54 Å, 1 Cl at 2.04 Å
S ×2 at 0.3787 0.2734 0.5243; neighbours 1 O at 1.42 Å, 2 N at 1.54 Å, 1 Cl at 2.04 Å
S ×2 at 0.6290 0.0047 0.0941; neighbours 1 O at 1.42 Å, 2 N at 1.54 Å, 1 Cl at 2.04 Å
N ×2 at 0.3495 0.5077 0.1825; neighbours 1 S at 1.54 Å, 1 P at 1.59 Å
N ×2 at 0.5252 0.9985 0.8746; neighbours 1 S at 1.54 Å, 1 P at 1.59 Å
N ×2 at 0.7762 0.7180 0.8205; neighbours 2 P at 1.54 Å
N ×2 at 0.1010 0.5629 0.1525; neighbours 1 S at 1.54 Å, 1 P at 1.60 Å
N ×2 at 0.6321 0.5746 0.4651; neighbours 1 S at 1.54 Å, 1 P at 1.58 Å
N ×2 at 0.3964 0.8472 0.8664; neighbours 1 S at 1.55 Å, 1 P at 1.59 Å
N ×2 at 0.5447 0.1580 0.4686; neighbours 1 S at 1.54 Å, 1 P at 1.59 Å
N ×2 at 0.6517 0.3735 0.1636; neighbours 2 P at 1.56 Å
N ×2 at 0.2950 0.6974 0.5589; neighbours 2 P at 1.54 Å
Cl ×2 at 0.8446 0.4040 0.2966; neighbours 1 P at 1.99 Å
Cl ×2 at 0.6607 0.6625 0.9937; neighbours 1 P at 1.99 Å
Cl ×2 at 0.9573 0.3510 0.4582; neighbours 1 P at 1.99 Å
Cl ×2 at 0.0031 0.6061 0.9166; neighbours 1 P at 1.98 Å
Cl ×2 at 0.7763 0.0899 0.5604; neighbours 1 P at 2.00 Å
Cl ×2 at 0.7451 0.2548 0.9849; neighbours 1 P at 1.99 Å
Cl ×2 at 0.9280 0.0865 0.1102; neighbours 1 P at 1.98 Å
Cl ×2 at 0.3589 0.2091 0.6420; neighbours 1 S at 2.04 Å
Cl ×2 at 0.1398 0.0087 0.6348; neighbours 1 P at 1.98 Å
Cl ×2 at 0.1850 0.0275 0.2195; neighbours 1 P at 1.98 Å
Cl ×2 at 0.6414 0.8652 0.6934; neighbours 1 P at 1.99 Å
Cl ×2 at 0.9182 0.4199 0.6711; neighbours 1 S at 2.04 Å
Cl ×2 at 0.4903 0.6882 0.2118; neighbours 1 P at 1.98 Å
Cl ×2 at 0.7749 0.8438 0.1494; neighbours 1 S at 2.04 Å
Cl ×2 at 0.5569 0.5201 0.6611; neighbours 1 P at 1.99 Å
O ×2 at 0.7402 0.7328 0.5017; neighbours 1 S at 1.42 Å
O ×2 at 0.1155 0.7684 0.2155; neighbours 1 S at 1.42 Å
O ×2 at 0.2935 0.0415 0.9950; neighbours 1 S at 1.42 Å
Volume 243.1 Å³ per formula unit, formation energy -6.03 eV per formula unit

---

PN3S2Cl4O2
Space group P2_1/c (No. 14), 48 atoms in the conventional cell
Cell: a = 10.934 Å, b = 7.551 Å, c = 14.208 Å, β = 128.08 °
P ×4 at 0.8848 0.1495 0.8309; neighbours 2 N at 1.60 Å, 2 Cl at 1.95–1.97 Å
S ×4 at 0.3180 0.5770 0.2855; neighbours 1 O at 1.42 Å, 2 N at 1.53–1.57 Å, 1 Cl at 2.03 Å
S ×4 at 0.1851 0.6368 0.0501; neighbours 1 O at 1.42 Å, 2 N at 1.54–1.58 Å, 1 Cl at 2.01 Å
N ×4 at 0.7939 0.2115 0.2233; neighbours 1 S at 1.53 Å, 1 P at 1.60 Å
N ×4 at 0.9023 0.2936 0.4468; neighbours 1 S at 1.54 Å, 1 P at 1.60 Å
N ×4 at 0.7338 0.0085 0.3388; neighbours 2 S at 1.57 Å
Cl ×4 at 0.4801 0.2103 0.1401; neighbours 1 S at 2.03 Å
Cl ×4 at 0.9096 0.8862 0.1267; neighbours 1 P at 1.95 Å
Cl ×4 at 0.6374 0.2462 0.4372; neighbours 1 S at 2.01 Å
Cl ×4 at 0.7827 0.5838 0.2744; neighbours 1 P at 1.97 Å
O ×4 at 0.9025 0.0391 0.5581; neighbours 1 S at 1.42 Å
O ×4 at 0.6456 0.5674 0.6375; neighbours 1 S at 1.42 Å
Volume 230.8 Å³ per formula unit, formation energy -3.95 eV per formula unit